# Crystal structure (computed, machine-learned potential, ±0.05 eV/atom)

TbNi4Au
Space group F-43m (No. 216), 24 atoms in the conventional cell
Cell: a = 6.932 Å
Tb ×4 at 0.2500 0.7500 0.2500
Ni ×16 at 0.1259 0.6259 0.6259
Au ×4 at 0.5000 0.5000 0.5000
Volume 83.3 Å³ per formula unit, formation energy -0.386 eV/atom
Same arrangement of atoms: GdPt4In, CaMgNi4, CeYFe4, YbLuAl4